## Relaxed crystal structure (computed, machine-learned potential, ±0.07 eV/atom)

UCr2Al20
Space group Fd-3m (No. 227), 184 atoms in the conventional cell, origin choice 2
Cell: a = 14.569 Å
U ×8 at 0.3750 0.3750 0.3750; neighbours 4 Cr at 3.15 Å, 12 Al at 3.15 Å
Al ×48 at 0.3750 0.3750 0.7384; neighbours 12 Al at 2.58–2.91 Å
Al ×96 at 0.1783 0.8110 0.8110; neighbours 9 Al at 2.64–3.00 Å, 2 Cr at 3.08 Å, 1 U at 3.15 Å
Al ×16 at 0.0000 0.7500 0.7500; neighbours 12 Al at 2.58–2.89 Å
Cr ×16 at 0.5000 0.7500 0.7500; neighbours 12 Al at 3.08 Å, 2 U at 3.15 Å
Volume 386.5 Å³ per formula unit, formation energy 0.074 eV/atom


## Relaxed crystal structures (±1.2 kcal/mol per atom)

### Y3Cr8Al28
Space group C2/m (No. 12), 78 atoms in the conventional cell
Cell: a = 5.122 Å, b = 12.703 Å, c = 19.233 Å, β = 97.07 °
Y ×2 at 0.0000 0.5000 0.0000; neighbours 14 Al at 3.07–3.39 Å, 6 Cr at 3.42–3.44 Å
Y ×4 at 0.8350 0.0000 0.6664; neighbours 15 Al at 3.09–3.45 Å, 5 Cr at 3.37–3.48 Å
Al ×8 at 0.3993 0.3256 0.7793; neighbours 3 Cr at 2.65–2.74 Å, 6 Al at 2.67–2.95 Å, 1 Y at 3.09 Å
Al ×8 at 0.7155 0.3148 0.4439; neighbours 2 Cr at 2.60–2.64 Å, 6 Al at 2.70–2.90 Å, 1 Y at 3.16 Å
Al ×8 at 0.0653 0.3249 0.1111; neighbours 3 Cr at 2.62–2.76 Å, 6 Al at 2.69–2.93 Å, 1 Y at 3.07 Å
Al ×8 at 0.9747 0.1122 0.9285; neighbours 3 Cr at 2.54–2.60 Å, 7 Al at 2.66–2.95 Å, 2 Y at 3.20–3.27 Å
Al ×8 at 0.3012 0.1105 0.6002; neighbours 2 Cr at 2.52–2.57 Å, 7 Al at 2.68–2.88 Å, 2 Y at 3.17–3.20 Å
Al ×8 at 0.6407 0.1131 0.2591; neighbours 3 Cr at 2.56 Å, 7 Al at 2.67–2.93 Å, 2 Y at 3.22–3.30 Å
Al ×2 at 0.0000 0.0000 0.5000; neighbours 10 Al at 2.56–2.86 Å, 2 Y at 3.41 Å
Al ×4 at 0.8331 0.5000 0.1653; neighbours 2 Cr at 2.56 Å, 8 Al at 2.66–2.79 Å, 2 Y at 3.39–3.45 Å
Al ×2 at 0.0000 0.5000 0.5000; neighbours 10 Al at 2.56–2.90 Å, 2 Y at 3.44 Å
Cr ×4 at 0.8333 0.0000 0.1666; neighbours 10 Al at 2.56–2.76 Å, 2 Y at 3.44 Å
Cr ×8 at 0.0872 0.2543 0.6680; neighbours 8 Al at 2.52–2.67 Å, 2 Cr at 2.56 Å, 2 Y at 3.37–3.48 Å
Cr ×4 at 0.7500 0.2500 0.0000; neighbours 8 Al at 2.54–2.69 Å, 2 Cr at 2.56 Å, 2 Y at 3.42 Å
Volume 621.0 Å³ per formula unit, formation energy -197 kcal/mol

### Cr8ZnAl3
Space group P4/mmm (No. 123), 12 atoms in the conventional cell
Cell: a = 2.998 Å, c = 17.160 Å
Al ×2 at 0.0000 0.0000 0.2501; neighbours 10 Cr at 2.63–2.73 Å, 4 Al at 3.00 Å
Al ×1 at 0.5000 0.5000 0.5000; neighbours 10 Cr at 2.63–2.73 Å, 4 Al at 3.00 Å
Zn ×1 at 0.5000 0.5000 0.0000; neighbours 10 Cr at 2.63–2.73 Å, 4 Zn at 3.00 Å
Cr ×2 at 0.0000 0.0000 0.0909; neighbours 9 Cr at 2.42–3.12 Å, 4 Zn at 2.63 Å, 1 Al at 2.73 Å
Cr ×2 at 0.5000 0.5000 0.3409; neighbours 9 Cr at 2.42–3.12 Å, 5 Al at 2.63–2.73 Å
Cr ×2 at 0.0000 0.0000 0.5907; neighbours 9 Cr at 2.42–3.11 Å, 5 Al at 2.63–2.73 Å
Cr ×2 at 0.5000 0.5000 0.8410; neighbours 9 Cr at 2.42–3.12 Å, 4 Al at 2.63 Å, 1 Zn at 2.73 Å
Volume 154.3 Å³ per formula unit, formation energy -9 kcal/mol

### ZrCrAl
Space group Amm2 (No. 38), 24 atoms in the conventional cell
Cell: a = 8.565 Å, b = 5.195 Å, c = 8.910 Å
Zr ×4 at 0.1918 0.0000 0.6654; neighbours 5 Cr at 2.98–3.07 Å, 7 Al at 3.02–3.08 Å, 4 Zr at 3.18–3.29 Å
Zr ×4 at 0.3201 0.0000 0.3309; neighbours 5 Al at 2.95–3.11 Å, 7 Cr at 2.99–3.11 Å, 4 Zr at 3.08–3.18 Å
Al ×4 at 0.2594 0.0000 0.0050; neighbours 4 Cr at 2.59–2.65 Å, 2 Al at 2.72 Å, 6 Zr at 2.95–3.08 Å
Al ×4 at 0.0000 0.2455 0.4118; neighbours 2 Cr at 2.53–2.63 Å, 4 Al at 2.55–2.72 Å, 6 Zr at 3.04–3.11 Å
Cr ×2 at 0.0000 0.0000 0.1665; neighbours 6 Al at 2.53–2.65 Å, 6 Zr at 3.07–3.11 Å
Cr ×4 at 0.5000 0.7673 0.5897; neighbours 4 Cr at 2.42–2.78 Å, 2 Al at 2.60 Å, 6 Zr at 2.98–3.03 Å
Cr ×2 at 0.5000 0.0000 0.8282; neighbours 4 Cr at 2.45–2.71 Å, 2 Al at 2.59 Å, 6 Zr at 3.01 Å
Volume 49.6 Å³ per formula unit, formation energy -19 kcal/mol